Relaxed crystal structures (calculated, ±5 kJ/mol per atom)

Lu11Ni60C6
Space group Im-3m (No. 229), 154 atoms in the conventional cell
Cell: a = 12.336 Å
Lu ×16 at 0.1689 0.1689 0.8311; neighbours 15 Ni at 2.78–2.96 Å, 4 Lu at 3.47–4.17 Å
Lu ×6 at 0.0000 0.0000 0.5000; neighbours 2 C at 2.53 Å, 20 Ni at 2.92–3.24 Å
Ni ×48 at 0.5934 0.8262 0.1738; neighbours 9 Ni at 2.30–2.61 Å, 3 Lu at 2.90–3.24 Å
Ni ×48 at 0.8163 0.6491 0.5000; neighbours 1 C at 1.86 Å, 9 Ni at 2.43–2.92 Å, 3 Lu at 2.78–2.92 Å
Ni ×12 at 0.5000 0.5000 0.3553; neighbours 1 C at 1.85 Å, 8 Ni at 2.52–2.80 Å, 4 Lu at 2.96 Å
Ni ×12 at 0.5000 0.0000 0.7500; neighbours 12 Ni at 2.59–2.61 Å, 2 Lu at 3.08 Å
C ×12 at 0.0000 0.0000 0.7052; neighbours 5 Ni at 1.85 Å, 1 Lu at 2.53 Å
Volume 938.7 Å³ per formula unit, formation energy −2088 kJ/mol
Same arrangement of atoms: Y11Ni60C6, Ho11Ni60C6, Er11Ni60C6, Dy11Ni60C6

---

MgY2Se4
Space group Fd-3m (No. 227), 56 atoms in the conventional cell, origin choice 2
Cell: a = 11.548 Å
Y ×16 at 0.2500 0.5000 0.7500; neighbours 6 Se at 2.84 Å
Mg ×8 at 0.6250 0.6250 0.6250; neighbours 4 Se at 2.58 Å
Se ×32 at 0.0042 0.0042 0.2458; neighbours 1 Mg at 2.58 Å, 3 Y at 2.84 Å
Volume 192.5 Å³ per formula unit, formation energy −1353 kJ/mol
Same arrangement of atoms: Co2NiS4, CuRh2Se4, MgEr2Se4, ZnSc2Se4

---

Sr2HfO4
Space group Pbam (No. 55), 14 atoms in the conventional cell
Cell: a = 6.025 Å, b = 10.197 Å, c = 3.347 Å
Sr ×4 at 0.5668 0.1797 0.0000; neighbours 7 O at 2.47–2.93 Å
Hf ×2 at 0.5000 0.5000 0.5000; neighbours 6 O at 2.05–2.16 Å
O ×4 at 0.6318 0.6856 0.5000; neighbours 1 Hf at 2.05 Å, 4 Sr at 2.47 Å
O ×4 at 0.7137 0.4539 0.0000; neighbours 2 Hf at 2.16 Å, 3 Sr at 2.53–2.93 Å
Volume 102.8 Å³ per formula unit, formation energy −2362 kJ/mol

---

FeN2F5
Space group P1 (No. 1), 32 atoms in the conventional cell
Cell: a = 6.129 Å, b = 6.144 Å, c = 13.579 Å, α = 78.88 °, β = 85.27 °, γ = 89.81 °
Fe ×1 at 0.9971 0.0164 0.5503; neighbours 6 F at 1.71–2.04 Å
Fe ×1 at 0.9305 0.5162 0.0398; neighbours 6 F at 1.72–1.85 Å
Fe ×1 at 0.1167 0.4882 0.4496; neighbours 6 F at 1.71–1.92 Å
Fe ×1 at 0.9423 0.1340 0.9292; neighbours 6 F at 1.69–2.04 Å
N ×1 at 0.4014 0.2047 0.2157; neighbours 1 N at 1.10 Å
N ×1 at 0.2350 0.1374 0.2178; neighbours 1 N at 1.10 Å
N ×1 at 0.3651 0.7694 0.8270; neighbours 1 N at 1.10 Å
N ×1 at 0.5411 0.7514 0.8357; neighbours 1 N at 1.10 Å
N ×1 at 0.5439 0.2694 0.7024; neighbours 1 N at 1.10 Å
N ×1 at 0.3907 0.3495 0.7225; neighbours 1 N at 1.10 Å
N ×1 at 0.6255 0.7935 0.2891; neighbours 1 N at 1.19 Å, 2 F at 1.32–1.34 Å
N ×1 at 0.5405 0.6890 0.2377; neighbours 1 N at 1.19 Å
F ×1 at 0.1478 0.1931 0.4285; neighbours 2 Fe at 1.90–1.96 Å
F ×1 at 0.9216 0.2098 0.0653; neighbours 2 Fe at 1.85–1.99 Å
F ×1 at 0.0735 0.7647 0.4758; neighbours 2 Fe at 1.82–2.04 Å
F ×1 at 0.9369 0.8126 0.0029; neighbours 2 Fe at 1.79–2.03 Å
F ×1 at 0.6621 0.1265 0.9405; neighbours 1 Fe at 1.71 Å
F ×1 at 0.8745 0.5074 0.3912; neighbours 1 Fe at 1.73 Å
F ×1 at 0.2114 0.5130 0.0332; neighbours 1 Fe at 1.72 Å
F ×1 at 0.2460 0.9832 0.5998; neighbours 1 Fe at 1.71 Å
F ×1 at 0.2198 0.1320 0.9355; neighbours 1 Fe at 1.71 Å
F ×1 at 0.3603 0.4716 0.5026; neighbours 1 Fe at 1.71 Å
F ×1 at 0.6498 0.5188 0.0438; neighbours 1 Fe at 1.72 Å
F ×1 at 0.7600 0.0483 0.4895; neighbours 1 Fe at 1.72 Å
F ×1 at 0.2688 0.5931 0.3227; neighbours 1 Fe at 1.89 Å
F ×1 at 0.8157 0.9030 0.2609; neighbours 1 N at 1.34 Å
F ×1 at 0.8663 0.8562 0.6550; neighbours 1 Fe at 1.71 Å
F ×1 at 0.9422 0.4710 0.9105; neighbours 2 Fe at 1.83–2.04 Å
F ×1 at 0.9744 0.3235 0.5722; neighbours 2 Fe at 1.92–1.97 Å
F ×1 at 0.9595 0.0976 0.8083; neighbours 1 Fe at 1.69 Å
F ×1 at 0.5577 0.8343 0.3784; neighbours 1 N at 1.32 Å
F ×1 at 0.9218 0.5212 0.1663; neighbours 1 Fe at 1.72 Å
Volume 125.0 Å³ per formula unit, formation energy −868 kJ/mol

---

ZnFe2O4
Space group R3m (No. 160), 168 atoms in the conventional cell
Cell: a = 5.940 Å, c = 58.149 Å
Zn ×3 at 0.6667 0.3333 0.3325; neighbours 4 O at 1.95–2.00 Å
Zn ×3 at 0.3333 0.6667 0.1040; neighbours 4 O at 1.97–1.99 Å
Zn ×3 at 0.3333 0.6667 0.0099; neighbours 6 O at 2.06–2.13 Å
Zn ×3 at 0.0000 0.0000 0.1876; neighbours 4 O at 1.97 Å
Zn ×3 at 0.6667 0.3333 0.0833; neighbours 4 O at 1.97 Å
Zn ×3 at 0.6667 0.3333 0.2714; neighbours 4 O at 1.98 Å
Zn ×3 at 0.3333 0.6667 0.1667; neighbours 4 O at 1.97 Å
Zn ×3 at 0.0000 0.0000 0.2498; neighbours 4 O at 1.96 Å
Fe ×3 at 0.6667 0.3333 0.0211; neighbours 4 O at 1.89 Å
Fe ×9 at 0.1659 0.8341 0.0520; neighbours 6 O at 2.01–2.03 Å
Fe ×9 at 0.8332 0.1668 0.1355; neighbours 6 O at 2.01 Å
Fe ×3 at 0.0000 0.0000 0.0939; neighbours 6 O at 2.01 Å
Fe ×9 at 0.5000 0.5000 0.2189; neighbours 6 O at 2.01 Å
Fe ×3 at 0.6667 0.3333 0.1772; neighbours 6 O at 2.01 Å
Fe ×9 at 0.1647 0.8353 0.3022; neighbours 6 O at 1.98–2.08 Å
Fe ×3 at 0.3333 0.6667 0.2606; neighbours 6 O at 2.00–2.02 Å
O ×9 at 0.0108 0.5054 0.0328; neighbours 3 Fe at 1.90–2.03 Å, 1 Zn at 2.13 Å
O ×3 at 0.3333 0.6667 0.0698; neighbours 1 Zn at 1.99 Å, 3 Fe at 2.01 Å
O ×9 at 0.6941 0.8471 0.1154; neighbours 1 Zn at 1.97 Å, 3 Fe at 2.01 Å
O ×9 at 0.8478 0.1522 0.0721; neighbours 1 Zn at 1.98 Å, 3 Fe at 2.01 Å
O ×3 at 0.0000 0.0000 0.1536; neighbours 1 Zn at 1.98 Å, 3 Fe at 2.01 Å
O ×3 at 0.0000 0.0000 0.0336; neighbours 1 Zn at 2.00 Å, 3 Fe at 2.01 Å
O ×9 at 0.3615 0.1808 0.1988; neighbours 1 Zn at 1.97 Å, 3 Fe at 2.01 Å
O ×9 at 0.5140 0.4860 0.1554; neighbours 1 Zn at 1.97 Å, 3 Fe at 2.01 Å
O ×3 at 0.6667 0.3333 0.2372; neighbours 1 Zn at 1.99 Å, 3 Fe at 2.02 Å
O ×3 at 0.6667 0.3333 0.1172; neighbours 1 Zn at 1.97 Å, 3 Fe at 2.02 Å
O ×9 at 0.0308 0.5154 0.2822; neighbours 1 Zn at 1.98 Å, 3 Fe at 2.00–2.02 Å
O ×9 at 0.1808 0.8192 0.2387; neighbours 1 Zn at 1.97 Å, 3 Fe at 2.01 Å
O ×3 at 0.3333 0.6667 0.3219; neighbours 4 Fe at 1.89–2.08 Å
O ×3 at 0.3333 0.6667 0.2006; neighbours 1 Zn at 1.97 Å, 3 Fe at 2.02 Å
O ×9 at 0.8444 0.1556 0.3210; neighbours 2 Zn at 1.95–2.06 Å, 2 Fe at 1.98 Å
O ×3 at 0.0000 0.0000 0.2835; neighbours 1 Zn at 1.96 Å, 3 Fe at 2.01 Å
Volume 74.0 Å³ per formula unit, formation energy −1189 kJ/mol
Same arrangement of atoms: CoAl2O4, MgAl2O4

---

Ta2H4O7
Space group Cc (No. 9), 52 atoms in the conventional cell
Cell: a = 10.477 Å, b = 10.480 Å, c = 7.319 Å, β = 132.92 °
Ta ×4 at 0.7778 0.7455 0.5433; neighbours 6 O at 1.85–2.12 Å
Ta ×4 at 0.0200 0.5042 0.5181; neighbours 6 O at 1.88–2.11 Å
H ×4 at 0.0498 0.8507 0.2589; neighbours 1 O at 0.96 Å
H ×4 at 0.3772 0.4003 0.0101; neighbours 1 O at 0.97 Å
H ×4 at 0.3066 0.3633 0.2472; neighbours 1 O at 0.98 Å
H ×4 at 0.0211 0.0799 0.2615; neighbours 1 O at 0.99 Å
O ×4 at 0.2106 0.3726 0.6377; neighbours 2 Ta at 1.85–2.07 Å
O ×4 at 0.8596 0.3676 0.9236; neighbours 2 Ta at 1.88–1.98 Å
O ×4 at 0.0309 0.1734 0.2838; neighbours 1 H at 0.99 Å, 2 Ta at 2.04–2.12 Å
O ×4 at 0.0463 0.5560 0.2899; neighbours 2 Ta at 1.92–1.95 Å
O ×4 at 0.8505 0.3737 0.2870; neighbours 2 Ta at 1.86–1.95 Å
O ×4 at 0.2314 0.3724 0.2806; neighbours 1 H at 0.98 Å, 2 Ta at 2.10 Å
O ×4 at 0.9581 0.9121 0.1901; neighbours 2 H at 0.96 Å
Volume 147.1 Å³ per formula unit, formation energy −2677 kJ/mol

---

Cu12SnVAs2S16
Space group I-42m (No. 121), 64 atoms in the conventional cell
Cell: a = 10.492 Å, c = 10.582 Å
V ×2 at 0.0000 0.0000 0.0000; neighbours 4 S at 2.20 Å
Cu ×8 at 0.2466 0.7534 0.9967; neighbours 4 S at 2.27–2.30 Å
Cu ×16 at 0.0039 0.7471 0.7499; neighbours 4 S at 2.27–2.29 Å
Sn ×2 at 0.5000 0.5000 0.0000; neighbours 4 S at 2.41 Å
As ×4 at 0.5000 0.0000 0.0000; neighbours 4 S at 2.22 Å
S ×8 at 0.3686 0.6314 0.8666; neighbours 3 Cu at 2.27 Å, 1 Sn at 2.41 Å
S ×16 at 0.1247 0.6205 0.6204; neighbours 1 As at 2.22 Å, 3 Cu at 2.29 Å
S ×8 at 0.1191 0.8809 0.8766; neighbours 1 V at 2.20 Å, 3 Cu at 2.28 Å
Volume 582.4 Å³ per formula unit, formation energy −1247 kJ/mol

---

CsRbC2
Space group Pnma (No. 62), 16 atoms in the conventional cell
Cell: a = 8.104 Å, b = 5.962 Å, c = 9.389 Å
Cs ×4 at 0.4718 0.2500 0.1794; neighbours 6 C at 3.33–3.54 Å, 8 Rb at 3.93–5.61 Å, 6 Cs at 4.26–5.96 Å
Rb ×4 at 0.8595 0.2500 0.9106; neighbours 6 C at 3.07–3.13 Å, 8 Cs at 3.93–5.61 Å, 4 Rb at 4.11–5.05 Å
C ×8 at 0.2379 0.1437 0.8959; neighbours 1 C at 1.27 Å, 3 Rb at 3.07–3.13 Å, 3 Cs at 3.33–3.54 Å
Volume 113.4 Å³ per formula unit, formation energy 49 kJ/mol